Q4GaSbS9, Q = Ce, Pr, Nd, Sm, Gd and Tb, space group Aea2 (No. 41) (computed, ±0.03 eV/atom)

compound   a (Å)   b (Å)   c (Å)   volume per formula unit (Å³)  energy of formation (eV/atom)
Ce4GaSbS9  13.793  14.196  14.336  350.9                         -1.855
Pr4GaSbS9  13.723  14.100  14.259  344.9                         -1.827
Nd4GaSbS9  13.668  14.044  14.195  340.6                         -1.825
Sm4GaSbS9  13.582  13.953  14.113  334.3                         -1.806
Gd4GaSbS9  13.491  13.826  14.037  327.3                         -1.804
Tb4GaSbS9  13.445  13.779  13.975  323.6                         -1.810


J4Ge7, J = La, Ce, Pr, Nd and Sm, space group C222_1 (No. 20) (±0.05 eV per atom)

| compound | a (Å) | b (Å) | c (Å) | J–Ge distance (Å) | formation energy (eV per formula unit) |
| --- | --- | --- | --- | --- | --- |
| La4Ge7 | 6.091 | 14.158 | 12.172 | 3.11 | -9.07 |
| Ce4Ge7 | 5.960 | 13.948 | 11.902 | 3.03 | -9.09 |
| Pr4Ge7 | 5.968 | 13.960 | 11.915 | 3.05 | -9.20 |
| Nd4Ge7 | 5.938 | 13.885 | 11.856 | 3.03 | -9.14 |
| Sm4Ge7 | 5.891 | 13.782 | 11.757 | 3.00 | -8.88 |


X4IrCd, X = La, Ce, Pr, Nd, Sm, Tb, Dy, Ho, Er, Tm and Lu, space group F-43m (No. 216) (±1.2 kcal/mol per atom)

| compound | a (Å) | volume per formula unit (Å³) | X–Ir distance (Å) | formation energy from the elements (kcal/mol) |
| --- | --- | --- | --- | --- |
| La4IrCd | 14.228 | 180.0 | 2.93 | -54 |
| Ce4IrCd | 13.946 | 169.5 | 2.87 | -58 |
| Pr4IrCd | 13.918 | 168.5 | 2.86 | -60 |
| Nd4IrCd | 13.844 | 165.8 | 2.84 | -62 |
| Sm4IrCd | 13.733 | 161.9 | 2.82 | -64 |
| Tb4IrCd | 13.565 | 156.0 | 2.79 | -67 |
| Dy4IrCd | 13.492 | 153.5 | 2.77 | -69 |
| Ho4IrCd | 13.439 | 151.7 | 2.76 | -71 |
| Er4IrCd | 13.396 | 150.3 | 2.76 | -71 |
| Tm4IrCd | 13.359 | 149.0 | 2.75 | -71 |
| Lu4IrCd | 13.258 | 145.6 | 2.74 | -70 |


J4NS3Cl3, J = La, Ce, Pr and Nd, space group P6_3mc (No. 186) (±0.7 kcal/mol per atom)

{"compound": "La4NS3Cl3", "a (Å)": "9.377", "c (Å)": "6.965", "formation energy from the elements (kcal/mol)": "-634"}
{"compound": "Ce4NS3Cl3", "a (Å)": "9.273", "c (Å)": "6.877", "formation energy from the elements (kcal/mol)": "-629"}
{"compound": "Pr4NS3Cl3", "a (Å)": "9.204", "c (Å)": "6.830", "formation energy from the elements (kcal/mol)": "-620"}
{"compound": "Nd4NS3Cl3", "a (Å)": "9.161", "c (Å)": "6.787", "formation energy from the elements (kcal/mol)": "-618"}